Crystal structures of UNiGe (calculated, from a machine-learned potential, ±1.9 kJ/mol)

1) C2/m, 52.3 Å³ per formula unit, energy above the lowest 25.7 kJ/mol
   U: 6 Ni at 2.87–3.33 Å, 6 Ge at 2.97–3.13 Å, 6 U at 3.24–4.11 Å
   Ni: 3 Ge at 2.43–2.57 Å, 1 Ni at 2.60 Å, 6 U at 2.87–3.33 Å
   Ge: 3 Ni at 2.43–2.57 Å, 1 Ge at 2.61 Å, 6 U at 2.97–3.13 Å

2) Pnma, 52.3 Å³ per formula unit, energy above the lowest 0.0 kJ/mol
   U: 6 Ni at 2.88–3.22 Å, 6 Ge at 2.97–3.06 Å, 8 U at 3.54–4.77 Å
   Ni: 4 Ge at 2.45–2.65 Å, 6 U at 2.88–3.22 Å
   Ge: 4 Ni at 2.45–2.65 Å, 6 U at 2.97–3.06 Å